Relaxed crystal structure (computed, machine-learned potential, ±0.7 kcal/mol per atom)

NiYO3
Space group Pm-3m (No. 221), 5 atoms in the conventional cell
Cell: a = 3.703 Å
Y ×1; neighbours 12 O at 2.62 Å
Ni ×1; neighbours 6 O at 1.85 Å
O ×3; neighbours 2 Ni at 1.85 Å, 4 Y at 2.62 Å
Volume 50.8 Å³ per formula unit, formation energy -270 kcal/mol
Same arrangement of atoms: KLiO3, CsCaO3, BiSiO3, CoPaO3


Relaxed crystal structures (±0.03 eV per atom)

### ZnNi2O4
Space group P1 (No. 1), 42 atoms in the conventional cell
Cell: a = 5.776 Å, b = 5.778 Å, c = 14.226 Å, α = 89.99 °, β = 89.38 °, γ = 60.10 °
Zn ×1 at 0.1739 0.6692 0.0489; neighbours 4 O at 1.94–1.97 Å
Zn ×1 at 0.5067 0.9861 0.3831; neighbours 4 O at 1.94–1.96 Å
Zn ×1 at 0.5004 0.0024 0.9996; neighbours 6 O at 2.04–2.08 Å
Zn ×1 at 0.8413 0.3239 0.7160; neighbours 4 O at 1.95–1.97 Å
Zn ×1 at 0.1591 0.6858 0.2841; neighbours 4 O at 1.94–1.97 Å
Zn ×1 at 0.4929 0.9989 0.6182; neighbours 4 O at 1.95 Å
Ni ×1 at 0.6656 0.1768 0.1671; neighbours 6 O at 1.87–2.09 Å
Ni ×1 at 0.6664 0.6767 0.1681; neighbours 6 O at 1.88–1.89 Å
Ni ×1 at 0.0001 0.4945 0.5006; neighbours 6 O at 1.87–2.06 Å
Ni ×1 at 0.1659 0.1773 0.1677; neighbours 6 O at 1.86–2.10 Å
Ni ×1 at 0.8328 0.3360 0.3339; neighbours 6 O at 1.99–2.03 Å
Ni ×1 at 0.9992 0.9954 0.4997; neighbours 6 O at 1.87 Å
Ni ×1 at 0.3341 0.8276 0.8326; neighbours 6 O at 1.88–1.89 Å
Ni ×1 at 0.4999 0.4940 0.5001; neighbours 6 O at 1.87–2.07 Å
Ni ×1 at 0.8352 0.8273 0.8323; neighbours 6 O at 1.88–2.07 Å
Ni ×1 at 0.1672 0.6621 0.6659; neighbours 6 O at 2.00–2.03 Å
Ni ×1 at 0.3339 0.3291 0.8319; neighbours 6 O at 1.88–2.06 Å
Ni ×1 at 0.8281 0.3318 0.9528; neighbours 4 O at 1.92 Å
O ×1 at 0.3521 0.3075 0.0976; neighbours 2 Ni at 1.87 Å, 2 Zn at 1.94–2.06 Å
O ×1 at 0.5113 0.9839 0.2458; neighbours 3 Ni at 1.89–2.07 Å, 1 Zn at 1.95 Å
O ×1 at 0.8045 0.8556 0.0965; neighbours 2 Ni at 1.88 Å, 2 Zn at 1.96–2.07 Å
O ×1 at 0.3512 0.8552 0.0987; neighbours 2 Ni at 1.88 Å, 2 Zn at 1.95–2.04 Å
O ×1 at 0.9786 0.4954 0.2394; neighbours 3 Ni at 1.88–2.03 Å, 1 Zn at 1.96 Å
O ×1 at 0.6871 0.6246 0.4316; neighbours 3 Ni at 1.87–2.00 Å, 1 Zn at 1.94 Å
O ×1 at 0.5324 0.4947 0.2397; neighbours 3 Ni at 1.88–2.03 Å, 1 Zn at 1.97 Å
O ×1 at 0.8184 0.3759 0.0871; neighbours 4 Ni at 1.89–2.10 Å
O ×1 at 0.1342 0.1758 0.4277; neighbours 3 Ni at 1.88–2.03 Å, 1 Zn at 1.96 Å
O ×1 at 0.8453 0.3018 0.5778; neighbours 3 Ni at 1.89–2.07 Å, 1 Zn at 1.97 Å
O ×1 at 0.9779 0.0483 0.2364; neighbours 3 Ni at 1.86–1.99 Å, 1 Zn at 1.94 Å
O ×1 at 0.6872 0.1757 0.4282; neighbours 3 Ni at 1.88–2.03 Å, 1 Zn at 1.96 Å
O ×1 at 0.3114 0.8146 0.5704; neighbours 3 Ni at 1.87–2.01 Å, 1 Zn at 1.96 Å
O ×1 at 0.0236 0.9572 0.7610; neighbours 3 Ni at 1.88–2.00 Å, 1 Zn at 1.95 Å
O ×1 at 0.8650 0.8153 0.5725; neighbours 3 Ni at 1.88–2.03 Å, 1 Zn at 1.97 Å
O ×1 at 0.1535 0.6888 0.4222; neighbours 3 Ni at 1.89–2.07 Å, 1 Zn at 1.96 Å
O ×1 at 0.1799 0.6747 0.9106; neighbours 3 Ni at 1.89–2.07 Å, 1 Zn at 1.97 Å
O ×1 at 0.4684 0.5141 0.7591; neighbours 3 Ni at 1.89–2.02 Å, 1 Zn at 1.96 Å
O ×1 at 0.3134 0.3638 0.5702; neighbours 3 Ni at 1.87–2.02 Å, 1 Zn at 1.95 Å
O ×1 at 0.0210 0.5109 0.7615; neighbours 3 Ni at 1.88–2.01 Å, 1 Zn at 1.95 Å
O ×1 at 0.6536 0.1503 0.9003; neighbours 3 Ni at 1.88–1.93 Å, 1 Zn at 2.06 Å
O ×1 at 0.4889 0.9818 0.7556; neighbours 3 Ni at 1.89–2.06 Å, 1 Zn at 1.96 Å
O ×1 at 0.1897 0.1473 0.9035; neighbours 3 Ni at 1.89–1.93 Å, 1 Zn at 2.08 Å
O ×1 at 0.6490 0.6917 0.9039; neighbours 3 Ni at 1.89–1.94 Å, 1 Zn at 2.06 Å
Volume 68.6 Å³ per formula unit, formation energy -8.91 eV per formula unit

---

### ZnNiO2
Space group R-3m (No. 166), 12 atoms in the conventional cell
Cell: a = 2.979 Å, c = 14.553 Å
Zn ×3 at 0.6667 0.3333 0.8333; neighbours 6 O at 2.12 Å
Ni ×3 at 0.0000 0.0000 0.0000; neighbours 6 O at 2.09 Å
O ×6 at 0.3333 0.6667 0.9183; neighbours 3 Ni at 2.09 Å, 3 Zn at 2.12 Å
Volume 37.3 Å³ per formula unit, formation energy -5.95 eV per formula unit
Same arrangement of atoms: Ti2CN, LiYSe2, NaPrS2, MgMnN2

---

### Zn2Ni2O5
Space group P2_1 (No. 4), 18 atoms in the conventional cell
Cell: a = 3.517 Å, b = 4.840 Å, c = 10.570 Å, β = 94.48 °
Zn ×2 at 0.9326 0.8008 0.6400; neighbours 5 O at 1.95–2.34 Å
Zn ×2 at 0.9708 0.1806 0.8714; neighbours 4 O at 1.93–1.98 Å
Ni ×2 at 0.5950 0.8307 0.3874; neighbours 5 O at 1.89–2.10 Å
Ni ×2 at 0.5269 0.1558 0.1047; neighbours 5 O at 1.79–1.99 Å
O ×2 at 0.5662 0.1557 0.2848; neighbours 2 Ni at 1.90 Å, 2 Zn at 2.00–2.10 Å
O ×2 at 0.5160 0.5618 0.0743; neighbours 2 Zn at 1.93 Å, 2 Ni at 1.94–1.99 Å
O ×2 at 0.2848 0.0396 0.4965; neighbours 2 Ni at 1.89–1.93 Å, 2 Zn at 2.02–2.34 Å
O ×2 at 0.9756 0.5836 0.9040; neighbours 2 Ni at 1.79 Å, 1 Zn at 1.98 Å
O ×2 at 0.9437 0.1913 0.6857; neighbours 2 Zn at 1.95 Å, 2 Ni at 1.97–2.10 Å
Volume 89.7 Å³ per formula unit, formation energy -10.78 eV per formula unit

---

### ZnNi4O5
Space group Immm (No. 71), 20 atoms in the conventional cell
Cell: a = 2.960 Å, b = 4.178 Å, c = 14.785 Å
Zn ×2 at 0.5000 0.0000 0.0000; neighbours 6 O at 2.09–2.12 Å
Ni ×4 at 0.5000 0.0000 0.6006; neighbours 6 O at 2.08–2.10 Å
Ni ×4 at 0.0000 0.5000 0.7006; neighbours 6 O at 2.07–2.09 Å
O ×4 at 0.5000 0.5000 0.8003; neighbours 6 Ni at 2.08 Å
O ×4 at 0.0000 0.0000 0.8977; neighbours 4 Ni at 2.07–2.09 Å, 2 Zn at 2.12 Å
O ×2 at 0.0000 0.0000 0.5000; neighbours 2 Zn at 2.09 Å, 4 Ni at 2.10 Å
Volume 91.4 Å³ per formula unit, formation energy -13.33 eV per formula unit